Na3MgHfP3O12 polymorphs (computed, ±13 kJ/mol)

a) Cc, 254.5 Å³ per formula unit, relative energy 0.0 kJ/mol
   Na: 5 to 8 O at 2.28–2.75 Å
   Hf: 6 O at 2.03–2.10 Å
   Mg: 6 O at 1.98–2.13 Å
   P: 4 O at 1.50–1.56 Å
   O: 1 P at 1.50–1.56 Å, 0 to 1 Mg at 1.98–2.13 Å, 1 to 2 Na at 2.28–2.75 Å, 0 to 1 Hf at 2.03–2.10 Å
b) Cc, 249.1 Å³ per formula unit, relative energy 11.8 kJ/mol
   Na: 6 to 8 O at 2.28–3.02 Å
   Hf: 6 O at 1.99–2.13 Å
   Mg: 6 O at 1.95–2.16 Å
   P: 4 O at 1.49–1.57 Å
   O: 1 P at 1.49–1.57 Å, 0 to 1 Mg at 1.95–2.16 Å, 0 to 3 Na at 2.28–3.02 Å, 0 to 1 Hf at 1.99–2.13 Å

* * *

NaMg6HfO7 polymorphs (±7 meV/atom)

1) P4mm, 160.1 Å³ per formula unit, relative energy 35 meV/atom
   Na: 5 O at 2.15–2.29 Å
   Hf: 6 O at 2.15–2.24 Å
   Mg: 4 to 6 O at 2.01–2.29 Å
   O: 2 to 6 Mg at 2.01–2.29 Å, 0 to 2 Na at 2.15–2.29 Å, 0 to 2 Hf at 2.15–2.24 Å

2) P4mm, 165.2 Å³ per formula unit, relative energy 61 meV/atom
   Na: 6 O at 2.16–2.37 Å
   Hf: 6 O at 2.08–2.17 Å
   Mg: 3 to 6 O at 2.02–2.19 Å
   O: 0 to 2 Hf at 2.08–2.17 Å, 3 to 6 Mg at 2.02–2.19 Å, 0 to 2 Na at 2.16–2.37 Å

3) P4mm, 159.9 Å³ per formula unit, relative energy 46 meV/atom
   Na: 5 O at 2.16–2.27 Å
   Hf: 5 O at 2.12–2.16 Å
   Mg: 4 to 6 O at 2.00–2.33 Å
   O: 0 to 2 Hf at 2.12–2.16 Å, 4 to 6 Mg at 2.00–2.33 Å, 0 to 2 Na at 2.16–2.27 Å

4) P4mm, 159.0 Å³ per formula unit, relative energy 0 meV/atom
   Na: 6 O at 2.14–2.35 Å
   Hf: 5 O at 2.14–2.27 Å
   Mg: 4 to 6 O at 2.02–2.30 Å
   O: 2 to 6 Mg at 2.02–2.30 Å, 0 to 2 Na at 2.14–2.35 Å, 0 to 2 Hf at 2.14–2.27 Å

* * *

Na3HfNbSi3O12 polymorphs (±3 kcal/mol)

a) Cc, 257.9 Å³ per formula unit, relative energy 0.0 kcal/mol
   Na: 6 to 8 O at 2.32–3.00 Å
   Hf: 6 O at 1.97–2.13 Å
   Nb: 6 O at 1.89–2.07 Å
   Si: 4 O at 1.59–1.66 Å
   O: 1 Si at 1.59–1.66 Å, 0 to 1 Hf at 1.97–2.13 Å, 0 to 3 Na at 2.32–3.00 Å, 0 to 1 Nb at 1.89–2.07 Å

b) Cc, 257.9 Å³ per formula unit, relative energy 0.4 kcal/mol
   Na: 6 to 8 O at 2.31–3.05 Å
   Hf: 6 O at 1.96–2.13 Å
   Nb: 6 O at 1.88–2.08 Å
   Si: 4 O at 1.59–1.67 Å
   O: 1 Si at 1.59–1.67 Å, 0 to 1 Hf at 1.96–2.13 Å, 0 to 3 Na at 2.31–3.05 Å, 0 to 1 Nb at 1.88–2.08 Å

* * *

Crystal structure (±0.03 eV per atom)

### BaNdHfZrO6
Space group F-43m (No. 216), 40 atoms in the conventional cell
Cell: a = 8.293 Å
Ba ×4 at 0.7500 0.2500 0.7500; neighbours 12 O at 2.93 Å
Nd ×4 at 0.7500 0.2500 0.2500; neighbours 12 O at 2.93 Å
Hf ×4 at 0.5000 0.0000 0.0000; neighbours 6 O at 2.07 Å
Zr ×4 at 0.5000 0.5000 0.0000; neighbours 6 O at 2.08 Å
O ×24 at 0.7494 0.0000 0.0000; neighbours 1 Hf at 2.07 Å, 1 Zr at 2.08 Å, 2 Nd at 2.93 Å, 2 Ba at 2.93 Å
Volume 142.6 Å³ per formula unit, formation energy -35.60 eV per formula unit